## Relaxed crystal structures (computed, ±0.03 eV/atom)

### Li10Zn4O9
Space group P4_2/nmc (No. 137), 46 atoms in the conventional cell, origin choice 2
Cell: a = 9.660 Å, c = 4.613 Å
Li ×16 at 0.8941 0.9369 0.0371; neighbours 4 O at 1.91–2.08 Å
Li ×4 at 0.2500 0.2500 0.9228; neighbours 4 O at 1.88–1.94 Å
Zn ×8 at 0.9123 0.2500 0.9830; neighbours 4 O at 1.97–1.99 Å
O ×8 at 0.4233 0.9233 0.2500; neighbours 4 Li at 1.91–2.02 Å, 2 Zn at 1.99 Å
O ×2 at 0.7500 0.2500 0.2500; neighbours 4 Zn at 1.99 Å
O ×8 at 0.9076 0.7500 0.8171; neighbours 6 Li at 1.88–2.08 Å, 1 Zn at 1.97 Å
Volume 215.2 Å³ per formula unit, formation energy -2.001 eV/atom

### CdSmB5O10
Space group P2_1/c (No. 14), 68 atoms in the conventional cell
Cell: a = 8.564 Å, b = 7.850 Å, c = 12.555 Å, β = 130.70 °
Sm ×4 at 0.0463 0.1765 0.2363; neighbours 10 O at 2.35–2.95 Å
Cd ×4 at 0.5272 0.4047 0.1285; neighbours 6 O at 2.19–2.45 Å
B ×4 at 0.3322 0.5735 0.2493; neighbours 4 O at 1.46–1.48 Å
B ×4 at 0.4703 0.1777 0.9053; neighbours 3 O at 1.37 Å
B ×4 at 0.1463 0.8948 0.4906; neighbours 3 O at 1.35–1.38 Å
B ×4 at 0.9225 0.3242 0.4032; neighbours 4 O at 1.46–1.50 Å
B ×4 at 0.7214 0.5302 0.4422; neighbours 4 O at 1.45–1.50 Å
O ×4 at 0.8139 0.2060 0.2799; neighbours 2 B at 1.48–1.50 Å, 1 Sm at 2.39 Å, 1 Cd at 2.45 Å
O ×4 at 0.5859 0.6661 0.0807; neighbours 1 B at 1.37 Å, 2 Cd at 2.20–2.28 Å, 1 Sm at 2.40 Å
O ×4 at 0.8754 0.4386 0.1225; neighbours 1 B at 1.35 Å, 2 Sm at 2.35–2.38 Å
O ×4 at 0.2903 0.5317 0.1184; neighbours 2 B at 1.36–1.47 Å, 1 Cd at 2.19 Å
O ×4 at 0.3058 0.4174 0.2985; neighbours 2 B at 1.37–1.46 Å, 1 Sm at 2.62 Å
O ×4 at 0.5418 0.6389 0.3526; neighbours 2 B at 1.45 Å, 1 Cd at 2.22 Å
O ×4 at 0.7821 0.4685 0.3616; neighbours 2 B at 1.48 Å, 1 Cd at 2.29 Å, 1 Sm at 2.95 Å
O ×4 at 0.1031 0.3859 0.4247; neighbours 2 B at 1.47–1.49 Å, 2 Sm at 2.65–2.75 Å
O ×4 at 0.6684 0.1202 0.9873; neighbours 2 B at 1.37–1.50 Å, 1 Sm at 2.69 Å
O ×4 at 0.9789 0.2329 0.5253; neighbours 2 B at 1.38–1.46 Å, 1 Sm at 2.42 Å
Volume 160.0 Å³ per formula unit, formation energy -2.816 eV/atom

### NaTi2As3O12
Space group R-3c (No. 167), 108 atoms in the conventional cell
Cell: a = 8.839 Å, c = 22.060 Å
Na ×6 at 0.3333 0.6667 0.1667; neighbours 6 O at 2.39 Å
Ti ×12 at 0.3333 0.6667 0.3094; neighbours 6 O at 1.89–1.98 Å
As ×18 at 0.3786 0.3333 0.0833; neighbours 4 O at 1.66 Å
O ×36 at 0.4768 0.3146 0.0212; neighbours 1 As at 1.67 Å, 1 Ti at 1.89 Å
O ×36 at 0.3057 0.8213 0.2510; neighbours 1 As at 1.66 Å, 1 Ti at 1.98 Å, 1 Na at 2.39 Å
Volume 248.8 Å³ per formula unit, formation energy -2.160 eV/atom